Crystal structures (calculated, from a machine-learned potential, ±0.03 eV/atom)

ZnMn4O8
Space group R-3m (No. 166), 39 atoms in the conventional cell
Cell: a = 5.826 Å, c = 14.796 Å
Mn ×9 at 0.1667 0.3333 0.3333; neighbours 6 O at 1.91–1.94 Å
Mn ×3 at 0.3333 0.6667 0.6667; neighbours 6 O at 2.09 Å
Zn ×3 at 0.0000 0.0000 0.5000; neighbours 6 O at 2.11 Å
O ×18 at 0.8479 0.6958 0.4021; neighbours 3 Mn at 1.91–2.09 Å, 1 Zn at 2.11 Å
O ×6 at 0.3333 0.6667 0.3989; neighbours 3 Mn at 1.94 Å
Volume 145.0 Å³ per formula unit, formation energy -1.830 eV/atom

---

NSe
Space group P2_1/c (No. 14), 32 atoms in the conventional cell
Cell: a = 8.661 Å, b = 7.355 Å, c = 11.985 Å, β = 131.77 °
Se ×4 at 0.5685 0.7062 0.1613; neighbours 2 N at 1.78–1.79 Å, 1 Se at 2.71 Å
Se ×4 at 0.3002 0.7996 0.8398; neighbours 2 N at 1.78 Å, 1 Se at 2.73 Å
Se ×4 at 0.1959 0.5380 0.9690; neighbours 2 N at 1.78 Å, 1 Se at 2.71 Å
Se ×4 at 0.1929 0.9381 0.9911; neighbours 2 N at 1.79 Å, 1 Se at 2.73 Å
N ×4 at 0.5593 0.7634 0.0115; neighbours 2 Se at 1.79 Å
N ×4 at 0.1773 0.5901 0.8140; neighbours 2 Se at 1.78–1.80 Å
N ×4 at 0.0691 0.7292 0.9690; neighbours 2 Se at 1.78 Å
N ×4 at 0.4500 0.8996 0.1662; neighbours 2 Se at 1.78–1.79 Å
Volume 35.6 Å³ per formula unit, formation energy 0.938 eV/atom

---

Mg2Co3MoS8
Space group R-3m (No. 166), 42 atoms in the conventional cell
Cell: a = 6.975 Å, c = 17.349 Å
Mg ×6 at 0.6667 0.3333 0.4599; neighbours 4 S at 2.40–2.45 Å
Co ×9 at 0.1667 0.8333 0.3333; neighbours 6 S at 2.29–2.31 Å
Mo ×3 at 0.0000 0.0000 0.5000; neighbours 6 S at 2.45 Å
S ×18 at 0.8493 0.1507 0.4054; neighbours 2 Co at 2.29 Å, 1 Mg at 2.40 Å, 1 Mo at 2.45 Å
S ×6 at 0.3333 0.6667 0.3991; neighbours 3 Co at 2.31 Å, 1 Mg at 2.45 Å
Volume 243.7 Å³ per formula unit, formation energy -0.755 eV/atom

* * *

Crystal structure (±3 kJ/mol per atom)

Ca4Te5O14
Space group Pbca (No. 61), 184 atoms in the conventional cell
Cell: a = 10.893 Å, b = 16.489 Å, c = 15.720 Å
Ca ×8 at 0.3812 0.1821 0.7371; neighbours 7 O at 2.30–2.48 Å
Ca ×8 at 0.8861 0.4869 0.0897; neighbours 7 O at 2.30–2.51 Å
Ca ×8 at 0.1228 0.4901 0.2650; neighbours 7 O at 2.26–2.52 Å
Ca ×8 at 0.8841 0.6448 0.2566; neighbours 7 O at 2.31–2.54 Å
Te ×8 at 0.1117 0.8465 0.5919; neighbours 3 O at 1.87–1.89 Å
Te ×8 at 0.8731 0.1528 0.0856; neighbours 4 O at 1.85–2.10 Å
Te ×8 at 0.6031 0.3407 0.4100; neighbours 3 O at 1.86 Å
Te ×8 at 0.1370 0.3233 0.4077; neighbours 4 O at 1.86–2.33 Å
Te ×8 at 0.6241 0.9862 0.3980; neighbours 4 O at 1.84–2.24 Å
O ×8 at 0.0306 0.5798 0.1651; neighbours 1 Te at 1.89 Å, 3 Ca at 2.38–2.50 Å
O ×8 at 0.2550 0.6144 0.8419; neighbours 1 Te at 1.87 Å, 3 Ca at 2.48–2.51 Å
O ×8 at 0.2789 0.2002 0.1694; neighbours 1 Te at 1.87 Å, 2 Ca at 2.31–2.48 Å
O ×8 at 0.5581 0.0803 0.9883; neighbours 1 Te at 1.86 Å, 2 Ca at 2.30–2.50 Å
O ×8 at 0.9396 0.2171 0.1699; neighbours 1 Te at 1.85 Å, 2 Ca at 2.30–2.54 Å
O ×8 at 0.7404 0.6246 0.8791; neighbours 2 Te at 1.86–2.24 Å, 1 Ca at 2.45 Å
O ×8 at 0.4957 0.9294 0.6319; neighbours 2 Te at 1.96–2.10 Å, 2 Ca at 2.46–2.51 Å
O ×8 at 0.9294 0.7598 0.1785; neighbours 1 Te at 1.86 Å, 2 Ca at 2.31–2.45 Å
O ×8 at 0.7501 0.7402 0.0529; neighbours 2 Te at 1.94–2.03 Å
O ×8 at 0.2138 0.9183 0.5333; neighbours 1 Te at 1.87 Å, 1 Ca at 2.49 Å
O ×8 at 0.5168 0.3943 0.3243; neighbours 1 Te at 1.87 Å, 3 Ca at 2.38–2.49 Å
O ×8 at 0.1924 0.4862 0.7054; neighbours 1 Te at 1.84 Å, 2 Ca at 2.26–2.39 Å
O ×8 at 0.2414 0.9114 0.8562; neighbours 1 Te at 1.87 Å, 3 Ca at 2.45–2.53 Å
O ×8 at 0.0096 0.5883 0.6474; neighbours 2 Te at 1.89–2.33 Å, 2 Ca at 2.38–2.41 Å
Volume 352.9 Å³ per formula unit, formation energy -4631 kJ/mol